Crystal structures of Li9Mn20O40 (computed, from a machine-learned potential, ±7 meV/atom)

A) P1, 690.0 Å³ per formula unit, energy above the lowest 0 meV/atom
   Li: 4 O at 1.89–2.01 Å
   Mn: 6 O at 1.85–2.19 Å, 0 to 2 Mn at 2.80–2.81 Å
   O: 3 Mn at 1.85–2.19 Å, 0 to 1 Li at 1.89–2.01 Å

B) P1, 685.3 Å³ per formula unit, energy above the lowest 1 meV/atom
   Li: 4 O at 1.89–2.00 Å
   Mn: 6 O at 1.86–2.18 Å, 0 to 2 Mn at 2.79–2.82 Å
   O: 3 Mn at 1.86–2.18 Å, 0 to 1 Li at 1.89–2.00 Å

* * *

Crystal structures of Li9Mn7Cr12O48 (±50 kJ/mol)

a) P1, 888.2 Å³ per formula unit, relative energy 5.6 kJ/mol; a = 5.069 Å, b = 10.151 Å, c = 17.262 Å, α = 90.0 °, β = 89.7 °, γ = 89.9 °
   Li: 6 O at 2.02–2.29 Å
   Mn: 6 O at 1.92–2.18 Å
   Cr: 4 O at 1.61–1.73 Å
   O: 1 Cr at 1.61–1.73 Å, 0 to 2 Mn at 1.92–2.18 Å, 0 to 2 Li at 2.02–2.29 Å

b) P1, 894.9 Å³ per formula unit, relative energy 0.0 kJ/mol; a = 5.122 Å, b = 10.185 Å, c = 17.176 Å, α = 90.3 °, β = 90.3 °, γ = 92.7 °
   Li: 5 to 6 O at 1.97–2.43 Å
   Mn: 6 O at 1.90–2.22 Å
   Cr: 4 O at 1.59–1.74 Å
   O: 1 Cr at 1.59–1.74 Å, 0 to 2 Li at 1.97–2.43 Å, 0 to 2 Mn at 1.90–2.22 Å